## J2Rh3Ge5, J = Ce, Pr, Nd and Tb, space group Ibam (No. 72) (calculated, from a machine-learned potential, ±5 kJ/mol per atom)

| compound | a (Å) | b (Å) | c (Å) | volume per formula unit (Å³) | formation energy from the elements (kJ/mol) |
| --- | --- | --- | --- | --- | --- |
| Ce2Rh3Ge5 | 10.088 | 11.954 | 5.979 | 180.3 | -894 |
| Pr2Rh3Ge5 | 10.076 | 11.975 | 5.950 | 179.5 | -874 |
| Nd2Rh3Ge5 | 10.064 | 11.952 | 5.932 | 178.4 | -868 |
| Tb2Rh3Ge5 | 10.013 | 11.823 | 5.878 | 173.9 | -832 |

---

## Crystal structures

### Li4RhH7S3O13
Space group P1 (No. 1), 28 atoms in the conventional cell
Cell: a = 6.051 Å, b = 6.874 Å, c = 6.940 Å, α = 73.74 °, β = 81.45 °, γ = 81.02 °
Li ×1 at 0.3251 0.2210 0.2248
Li ×1 at 0.9521 0.5141 0.7708
Li ×1 at 0.4138 0.6350 0.8257
Li ×1 at 0.6670 0.8855 0.4013
H ×1 at 0.7762 0.1355 0.6646
H ×1 at 0.7433 0.8030 0.7150
H ×1 at 0.7041 0.7043 0.0912
H ×1 at 0.0281 0.1566 0.5947
H ×1 at 0.1033 0.5914 0.0582
H ×1 at 0.5411 0.9072 0.0181
H ×1 at 0.3235 0.4790 0.4175
Rh ×1 at 0.9895 0.9611 0.9742
S ×1 at 0.8014 0.3388 0.1805
S ×1 at 0.3999 0.2245 0.7777
S ×1 at 0.1894 0.7773 0.4089
O ×1 at 0.0064 0.3157 0.2874
O ×1 at 0.3840 0.3409 0.9329
O ×1 at 0.3380 0.9387 0.3658
O ×1 at 0.8821 0.2566 0.9903
O ×1 at 0.3135 0.0148 0.8947
O ×1 at 0.0013 0.8509 0.2741
O ×1 at 0.2247 0.3318 0.6370
O ×1 at 0.3436 0.6081 0.3107
O ×1 at 0.6409 0.1967 0.3137
O ×1 at 0.9265 0.0603 0.6787
O ×1 at 0.0951 0.6868 0.9262
O ×1 at 0.6839 0.8515 0.0770
O ×1 at 0.6882 0.6986 0.6741
Volume 272.1 Å³ per formula unit, formation energy -3831 kJ/mol

### Ba8Sb6S17
Space group P2/c (No. 13), 124 atoms in the conventional cell
Cell: a = 11.348 Å, b = 13.707 Å, c = 22.448 Å, β = 90.86 °
Ba ×4 at 0.7500 0.8420 0.9306
Ba ×2 at 0.5000 0.3434 0.7500
Ba ×4 at 0.2627 0.4960 0.1017
Ba ×4 at 0.7013 0.5166 0.6165
Ba ×4 at 0.3216 0.1615 0.8851
Ba ×2 at 0.0000 0.5062 0.7500
Ba ×4 at 0.3560 0.8402 0.8831
Ba ×2 at 0.0000 0.1689 0.7500
Ba ×4 at 0.7283 0.1688 0.9098
Ba ×2 at 0.0000 0.1523 0.2500
Sb ×4 at 0.0562 0.3072 0.4269
Sb ×4 at 0.0668 0.0218 0.4245
Sb ×4 at 0.6553 0.0013 0.2801
Sb ×4 at 0.0312 0.3317 0.9093
Sb ×4 at 0.4804 0.3480 0.9948
Sb ×4 at 0.3465 0.3189 0.2248
S ×4 at 0.9696 0.8512 0.0505
S ×4 at 0.2328 0.3314 0.4872
S ×4 at 0.4549 0.0021 0.6275
S ×4 at 0.8448 0.9922 0.8321
S ×4 at 0.5069 0.1741 0.5013
S ×4 at 0.4834 0.6452 0.1134
S ×4 at 0.1569 0.7094 0.8328
S ×4 at 0.7473 0.0212 0.0207
S ×4 at 0.3254 0.1693 0.7404
S ×4 at 0.5353 0.3354 0.3657
S ×4 at 0.2663 0.6443 0.4885
S ×4 at 0.1627 0.2966 0.1721
S ×4 at 0.8324 0.3279 0.6718
S ×4 at 0.3064 0.4896 0.2436
S ×4 at 0.0106 0.5259 0.8992
S ×4 at 0.1305 0.3257 0.6615
S ×4 at 0.1586 0.0021 0.3288
Volume 872.8 Å³ per formula unit, formation energy -4484 kJ/mol

### Ba2ZnO3
Space group C2/c (No. 15), 48 atoms in the conventional cell
Cell: a = 5.811 Å, b = 11.333 Å, c = 12.535 Å, β = 93.41 °
Ba ×8 at 0.2684 0.7053 0.6526
Ba ×8 at 0.7410 0.6042 0.4250
Zn ×8 at 0.2709 0.9986 0.1638
O ×8 at 0.2721 0.5987 0.4658
O ×4 at 0.0000 0.9968 0.2500
O ×4 at 0.0000 0.5957 0.2500
O ×8 at 0.1822 0.6712 0.8670
Volume 103.0 Å³ per formula unit, formation energy -1490 kJ/mol

### MgLa4Ru
Space group F-43m (No. 216), 96 atoms in the conventional cell
Cell: a = 14.288 Å
La ×24 at 0.0601 0.2500 0.2500
La ×16 at 0.3444 0.6556 0.3444
La ×24 at 0.6883 0.5000 0.0000
Mg ×16 at 0.4221 0.4221 0.4221
Ru ×16 at 0.3625 0.6375 0.1375
Volume 182.3 Å³ per formula unit, formation energy -87 kJ/mol
Same arrangement of atoms: Ce4IrCd, MgLu4Rh, MgEr4Co, Dy4RhCd

### SrRhO3
Space group Pnma (No. 62), 20 atoms in the conventional cell
Cell: a = 5.533 Å, b = 7.798 Å, c = 5.524 Å
Sr ×4 at 0.4645 0.7500 0.5061
Rh ×4 at 0.0000 0.5000 0.5000
O ×8 at 0.2100 0.5357 0.7899
O ×4 at 0.5119 0.7500 0.0698
Volume 59.6 Å³ per formula unit, formation energy -860 kJ/mol

### CaTi6H4O14
Space group P1 (No. 1), 25 atoms in the conventional cell
Cell: a = 3.784 Å, b = 8.042 Å, c = 9.382 Å, α = 100.10 °, β = 90.71 °, γ = 101.65 °
Ca ×1 at 0.4933 0.0361 0.4486
Ti ×1 at 0.2131 0.4433 0.2165
Ti ×1 at 0.7599 0.5538 0.7834
Ti ×1 at 0.1690 0.3621 0.5297
Ti ×1 at 0.8064 0.6561 0.4731
Ti ×1 at 0.1378 0.2599 0.8234
Ti ×1 at 0.8339 0.7363 0.1708
H ×1 at 0.3087 0.9713 0.9001
H ×1 at 0.0022 0.8994 0.7751
H ×1 at 0.9205 0.0109 0.0374
H ×1 at 0.9881 0.0965 0.2044
O ×1 at 0.1613 0.3257 0.0447
O ×1 at 0.8117 0.6699 0.9546
O ×1 at 0.1361 0.2529 0.3342
O ×1 at 0.8434 0.7397 0.6679
O ×1 at 0.0808 0.1595 0.5963
O ×1 at 0.8986 0.8524 0.3946
O ×1 at 0.1070 0.0024 0.8552
O ×1 at 0.8806 0.9884 0.1349
O ×1 at 0.3153 0.6912 0.1814
O ×1 at 0.6608 0.3070 0.8180
O ×1 at 0.2785 0.5954 0.4540
O ×1 at 0.6947 0.4090 0.5423
O ×1 at 0.2371 0.4960 0.7417
O ×1 at 0.7377 0.5038 0.2590
Volume 275.0 Å³ per formula unit, formation energy -6519 kJ/mol

### Li2V3O6
Space group C2/m (No. 12), 22 atoms in the conventional cell
Cell: a = 4.993 Å, b = 8.646 Å, c = 5.109 Å, β = 108.54 °
Li ×4 at 0.0000 0.6693 0.0000
V ×2 at 0.0000 0.5000 0.5000
V ×4 at 0.0000 0.8388 0.5000
O ×4 at 0.7490 0.5000 0.7258
O ×8 at 0.2347 0.6713 0.7189
Volume 104.6 Å³ per formula unit, formation energy -2634 kJ/mol

### SrPO4
Space group P-1 (No. 2), 24 atoms in the conventional cell
Cell: a = 6.689 Å, b = 7.020 Å, c = 7.165 Å, α = 88.07 °, β = 84.98 °, γ = 76.26 °
Sr ×2 at 0.4091 0.7644 0.3500
Sr ×2 at 0.9064 0.2895 0.1649
P ×2 at 0.6098 0.6759 0.8285
P ×2 at 0.8913 0.7894 0.3471
O ×2 at 0.7810 0.5086 0.8874
O ×2 at 0.4911 0.6162 0.6786
O ×2 at 0.6915 0.8623 0.7834
O ×2 at 0.4531 0.7713 0.9920
O ×2 at 0.9655 0.9002 0.1720
O ×2 at 0.7064 0.9712 0.3949
O ×2 at 0.0494 0.7495 0.4887
O ×2 at 0.7991 0.6233 0.3021
Volume 81.4 Å³ per formula unit, formation energy -1528 kJ/mol

---

## Polymorphs of HfRhSn (±0.5 kcal/mol)

A) P-62c, 54.8 Å³ per formula unit, relative energy 0.0 kcal/mol; a = 7.269 Å, c = 7.184 Å
   Hf (0.019, 0.407, 0.750): 5 Rh at 2.80–2.94 Å, 6 Sn at 3.01–3.19 Å, 6 Hf at 3.60–4.05 Å
   Sn (0.270, 0.270, 0.500): 4 Rh at 2.66–2.69 Å, 6 Hf at 3.01–3.19 Å, 2 Sn at 3.40 Å
   Rh (0.333, 0.667, 0.465): 3 Sn at 2.69 Å, 6 Hf at 2.80–2.94 Å, 1 Rh at 3.08 Å
   Rh (0.000, 0.000, 0.750): 6 Sn at 2.66 Å, 3 Hf at 2.89 Å
B) P-62m, 54.8 Å³ per formula unit, relative energy 0.9 kcal/mol; a = 7.298 Å, c = 3.566 Å
   Hf (0.000, 0.396, 0.000): 5 Rh at 2.86–2.89 Å, 6 Sn at 3.03–3.11 Å, 6 Hf at 3.57–3.88 Å
   Sn (0.000, 0.731, 0.500): 4 Rh at 2.65–2.70 Å, 6 Hf at 3.03–3.11 Å, 2 Sn at 3.40 Å
   Rh (0.333, 0.667, 0.500): 3 Sn at 2.70 Å, 6 Hf at 2.86 Å
   Rh (0.000, 0.000, 0.000): 6 Sn at 2.65 Å, 3 Hf at 2.89 Å

---

## Crystal structure (±0.05 eV/atom)

HfRhAs
Space group F-43m (No. 216), 12 atoms in the conventional cell
Cell: a = 6.165 Å
Hf ×4 at 0.0000 0.0000 0.0000; neighbours 4 As at 2.67 Å, 4 Rh at 2.67 Å, 12 Hf at 4.36 Å
As ×4 at 0.7500 0.2500 0.2500; neighbours 4 Hf at 2.67 Å, 6 Rh at 3.08 Å
Rh ×4 at 0.2500 0.2500 0.2500; neighbours 4 Hf at 2.67 Å, 6 As at 3.08 Å
Volume 58.6 Å³ per formula unit, formation energy -0.352 eV/atom

---

## Polymorphs of HfRhGe (±7 meV/atom)

A) P-62m, 48.2 Å³ per formula unit, relative energy 14 meV/atom; a = 6.550 Å, c = 3.890 Å
   Hf (0.000, 0.424, 0.500): 5 Ge at 2.76–2.78 Å, 6 Rh at 2.90–3.10 Å, 6 Hf at 3.39–3.89 Å
   Ge (0.333, 0.667, 0.000): 3 Rh at 2.51 Å, 6 Hf at 2.76 Å
   Ge (0.000, 0.000, 0.500): 6 Rh at 2.53 Å, 3 Hf at 2.78 Å
   Rh (0.000, 0.753, 0.000): 4 Ge at 2.51–2.53 Å, 2 Rh at 2.80 Å, 6 Hf at 2.90–3.10 Å

B) Pnma, 48.4 Å³ per formula unit, relative energy 0 meV/atom; a = 6.511 Å, b = 3.960 Å, c = 7.501 Å
   Hf (0.523, 0.750, 0.810): 6 Ge at 2.78–3.61 Å, 6 Rh at 2.91–3.11 Å, 6 Hf at 3.38–3.96 Å
   Ge (0.766, 0.750, 0.116): 4 Rh at 2.47–2.52 Å, 6 Hf at 2.78–3.61 Å
   Rh (0.648, 0.750, 0.434): 4 Ge at 2.47–2.52 Å, 6 Hf at 2.91–3.11 Å, 2 Rh at 2.93 Å

---

## Lowest-energy products of mixtures of solids, 0 K

RhI3 + MnI2: no products of lower energy found
Rb2Te + Nd2Te3 = 2 RbNdTe2   -0.98 ± 0.2 eV